# Crystal structures (computed, from a machine-learned potential, ±0.05 eV per atom)

### As2Te
Space group Cm (No. 8), 12 atoms in the conventional cell
Cell: a = 9.616 Å, b = 6.709 Å, c = 6.549 Å, β = 131.97 °
Te ×2 at 0.9817 0.0000 0.9516; neighbours 2 As at 2.64 Å
Te ×2 at 0.4742 0.0000 0.1485; neighbours 2 As at 2.61–2.74 Å
As ×2 at 0.7770 0.5000 0.5963; neighbours 2 As at 2.49 Å, 1 Te at 2.74 Å
As ×2 at 0.7919 0.0000 0.2640; neighbours 2 As at 2.50 Å, 1 Te at 2.61 Å
As ×4 at 0.4877 0.7485 0.6447; neighbours 2 As at 2.49 Å, 1 Te at 2.64 Å
Volume 78.5 Å³ per formula unit, formation energy 0.20 eV per formula unit

### Y3Cu3Sb4
Space group I-43d (No. 220), 40 atoms in the conventional cell
Cell: a = 9.484 Å
Y ×12 at 0.3750 0.0000 0.2500; neighbours 4 Cu at 2.90 Å, 8 Sb at 3.24–3.32 Å, 8 Y at 4.44 Å
Cu ×12 at 0.8750 0.0000 0.2500; neighbours 4 Sb at 2.63 Å, 4 Y at 2.90 Å
Sb ×16 at 0.6706 0.1706 0.3294; neighbours 3 Cu at 2.63 Å, 6 Y at 3.24–3.32 Å
Volume 213.3 Å³ per formula unit, formation energy -8.80 eV per formula unit
Same arrangement of atoms: Hf3Ni3Sb4, U3Au3Sn4, Tb3Cu3Sb4, Tm3Au3Sb4

### CoH2C2O4
Space group P2_1/c (No. 14), 108 atoms in the conventional cell
Cell: a = 11.241 Å, b = 9.825 Å, c = 18.150 Å, β = 127.11 °
Co ×4 at 0.8775 0.0766 0.6329; neighbours 6 O at 2.04–2.11 Å
Co ×4 at 0.0697 0.8868 0.8096; neighbours 6 O at 2.04–2.12 Å
Co ×2 at 0.0000 0.0000 0.5000; neighbours 6 O at 2.07–2.11 Å
Co ×2 at 0.5000 0.0000 0.5000; neighbours 6 O at 2.07–2.10 Å
H ×4 at 0.0073 0.2518 0.8731; neighbours 1 C at 1.09 Å
H ×4 at 0.3045 0.9569 0.7742; neighbours 1 C at 1.10 Å
H ×4 at 0.9748 0.3978 0.5388; neighbours 1 C at 1.10 Å
H ×4 at 0.7552 0.7967 0.7398; neighbours 1 C at 1.10 Å
H ×4 at 0.7360 0.8287 0.4240; neighbours 1 C at 1.09 Å
H ×4 at 0.5027 0.2950 0.5027; neighbours 1 C at 1.09 Å
C ×4 at 0.9988 0.1688 0.8299; neighbours 1 H at 1.09 Å, 2 O at 1.24–1.27 Å
C ×4 at 0.1948 0.9839 0.7110; neighbours 1 H at 1.10 Å, 2 O at 1.24–1.27 Å
C ×4 at 0.9705 0.2881 0.5477; neighbours 1 H at 1.10 Å, 2 O at 1.24–1.28 Å
C ×4 at 0.7308 0.8669 0.6851; neighbours 1 H at 1.10 Å, 2 O at 1.24–1.27 Å
C ×4 at 0.7273 0.8934 0.4694; neighbours 1 H at 1.09 Å, 2 O at 1.23–1.28 Å
C ×4 at 0.6225 0.2766 0.5514; neighbours 1 H at 1.09 Å, 2 O at 1.24–1.28 Å
O ×4 at 0.9368 0.1969 0.7454; neighbours 1 C at 1.27 Å, 2 Co at 2.09 Å
O ×4 at 0.0491 0.0559 0.8671; neighbours 1 C at 1.24 Å, 1 Co at 2.05 Å
O ×4 at 0.0892 0.9911 0.7185; neighbours 1 C at 1.27 Å, 2 Co at 2.07 Å
O ×4 at 0.1823 0.0051 0.6395; neighbours 1 C at 1.24 Å, 1 Co at 2.09 Å
O ×4 at 0.9567 0.2539 0.6099; neighbours 1 C at 1.28 Å, 2 Co at 2.11 Å
O ×4 at 0.9801 0.2094 0.4982; neighbours 1 C at 1.24 Å, 1 Co at 2.07 Å
O ×4 at 0.8443 0.9143 0.6939; neighbours 1 C at 1.27 Å, 2 Co at 2.10–2.12 Å
O ×4 at 0.5987 0.8916 0.6217; neighbours 1 C at 1.24 Å, 1 Co at 2.07 Å
O ×4 at 0.8390 0.9717 0.5231; neighbours 1 C at 1.28 Å, 2 Co at 2.04–2.11 Å
O ×4 at 0.6144 0.8845 0.4659; neighbours 1 C at 1.23 Å, 1 Co at 2.07 Å
O ×4 at 0.6640 0.1527 0.5608; neighbours 1 C at 1.28 Å, 2 Co at 2.06–2.10 Å
O ×4 at 0.7053 0.3760 0.5927; neighbours 1 C at 1.24 Å, 1 Co at 2.04 Å
Volume 133.2 Å³ per formula unit, formation energy -9.60 eV per formula unit